Isostructural YMO3, M = Sc, Ti, Cr, Mn, Co and Ni, P6_3/mmc (No. 194) (computed, from a machine-learned potential, ±3 kJ/mol per atom)

| compound | a (Å) | c (Å) | volume per formula unit (Å³) | M–O distance (Å) | formation energy (kJ/mol) |
| --- | --- | --- | --- | --- | --- |
| YScO3 | 3.556 | 12.217 | 66.9 | 2.05 | -1905 |
| YTiO3 | 3.514 | 11.780 | 63.0 | 1.95 | -1693 |
| YCrO3 | 3.481 | 11.771 | 61.8 | 1.92 | -1450 |
| YMnO3 | 3.568 | 11.212 | 61.8 | 1.86 | -1474 |
| YCoO3 | 3.542 | 11.221 | 61.0 | 1.85 | -1214 |
| YNiO3 | 3.519 | 11.172 | 59.9 | 1.82 | -1161 |

Isostructural LZn3, L = Ni, Pd and Pt, I4/mmm (No. 139) (±1.2 kcal/mol per atom)

- NiZn3: a 3.644 Å, c 7.781 Å, L–Zn distance 2.58 Å, formation energy -17 kcal/mol
- PdZn3: a 3.723 Å, c 8.063 Å, L–Zn distance 2.63 Å, formation energy -38 kcal/mol
- PtZn3: a 3.746 Å, c 7.968 Å, L–Zn distance 2.65 Å, formation energy -41 kcal/mol

Isostructural L2P4O13, L = La, Gd, Dy, Ho, Er and Tm, P2_1/c (No. 14) (±0.03 eV per atom)

| compound | a (Å) | b (Å) | c (Å) | β (°) | volume per formula unit (Å³) | L–O distance (Å) | energy of formation (eV per formula unit) |
| --- | --- | --- | --- | --- | --- | --- | --- |
| La2P4O13 | 9.572 | 9.092 | 14.224 | 109.9 | 291.0 | 2.35 | -56.70 |
| Gd2P4O13 | 9.304 | 8.735 | 14.004 | 109.1 | 268.9 | 2.23 | -56.58 |
| Dy2P4O13 | 9.239 | 8.694 | 13.931 | 109.0 | 264.6 | 2.19 | -56.99 |
| Ho2P4O13 | 9.196 | 8.659 | 13.913 | 108.9 | 262.1 | 2.18 | -57.10 |
| Er2P4O13 | 9.165 | 8.640 | 13.893 | 108.8 | 260.3 | 2.17 | -57.21 |
| Tm2P4O13 | 9.127 | 8.652 | 13.843 | 108.7 | 258.9 | 2.16 | -57.14 |

Isostructural L2Si3O12, L = Cr, Mo and W, Ia-3d (No. 230) (±3 kJ/mol per atom)

| compound | a (Å) | L–O distance (Å) | formation energy (kJ/mol) |
| --- | --- | --- | --- |
| Cr2Si3O12 | 11.412 | 1.83 | -3178 |
| Mo2Si3O12 | 11.748 | 1.89 | -3860 |
| W2Si3O12 | 11.771 | 1.90 | -4157 |